# Crystal structures (calculated, machine-learned potential, ±1.2 kcal/mol per atom)

### YbYAl6
Space group P6_3/mmc (No. 194), 16 atoms in the conventional cell
Cell: a = 6.032 Å, c = 9.576 Å
Yb ×2 at 0.0000 0.0000 0.0000; neighbours 12 Al at 3.02–3.04 Å, 6 Y at 4.23 Å
Y ×2 at 0.6667 0.3333 0.7500; neighbours 12 Al at 2.96–3.02 Å, 6 Yb at 4.23 Å
Al ×6 at 0.6422 0.8211 0.7500; neighbours 6 Al at 2.79–2.93 Å, 2 Y at 3.02 Å, 2 Yb at 3.04 Å
Al ×6 at 0.5000 0.0000 0.0000; neighbours 8 Al at 2.93–3.02 Å, 2 Y at 2.96 Å, 2 Yb at 3.02 Å
Volume 150.9 Å³ per formula unit, formation energy −73 kcal/mol

### YbYAl4
Space group F-43m (No. 216), 24 atoms in the conventional cell
Cell: a = 7.839 Å
Yb ×4 at 0.0000 0.5000 0.0000; neighbours 12 Al at 3.25 Å, 4 Y at 3.39 Å
Y ×4 at 0.2500 0.2500 0.2500; neighbours 12 Al at 3.25 Å, 4 Yb at 3.39 Å
Al ×16 at 0.8748 0.6252 0.6252; neighbours 6 Al at 2.77 Å, 3 Yb at 3.25 Å, 3 Y at 3.25 Å
Volume 120.4 Å³ per formula unit, formation energy −67 kcal/mol
Same arrangement of atoms: MnCu4Sn, ScNi4Cd, GdCu4In, GdNi4Au